Crystal structures (calculated, ±0.03 eV per atom)

### FeSnO3
Space group Amm2 (No. 38), 10 atoms in the conventional cell
Cell: a = 3.153 Å, b = 4.027 Å, c = 10.304 Å
Fe ×2 at 0.0000 0.5000 0.1373
Sn ×2 at 0.5000 0.5000 0.4527
O ×2 at 0.0000 0.0000 0.0848
O ×2 at 0.5000 0.5000 0.0002
O ×2 at 0.0000 0.5000 0.3257
Volume 65.4 Å³ per formula unit, formation energy -8.44 eV per formula unit

### Fe13Sn2O20
Space group P-1 (No. 2), 70 atoms in the conventional cell
Cell: a = 6.029 Å, b = 8.499 Å, c = 15.865 Å, α = 105.10 °, β = 100.79 °, γ = 90.45 °
Fe ×2 at 0.7492 0.6163 0.9969
Fe ×2 at 0.1455 0.0251 0.7996
Fe ×1 at 0.0000 0.0000 0.0000
Fe ×2 at 0.6959 0.1942 0.8962
Fe ×2 at 0.6548 0.7751 0.8020
Fe ×2 at 0.5452 0.4265 0.5991
Fe ×2 at 0.4020 0.3887 0.7955
Fe ×1 at 0.5000 0.0000 0.0000
Fe ×2 at 0.1079 0.5885 0.6969
Fe ×2 at 0.0550 0.1705 0.6001
Fe ×2 at 0.8942 0.3890 0.7954
Fe ×2 at 0.5900 0.1055 0.7011
Fe ×1 at 0.5000 0.0000 0.5000
Fe ×2 at 0.3002 0.7994 0.6005
Fe ×1 at 0.0000 0.5000 0.5000
Sn ×2 at 0.2013 0.6966 0.8998
Sn ×2 at 0.8006 0.7999 0.6012
O ×2 at 0.7028 0.9563 0.9023
O ×2 at 0.4784 0.7541 0.0011
O ×2 at 0.3936 0.6449 0.8020
O ×2 at 0.0997 0.3473 0.7036
O ×2 at 0.1997 0.9398 0.9011
O ×2 at 0.1889 0.4526 0.8886
O ×2 at 0.0256 0.7553 0.0011
O ×2 at 0.9121 0.6392 0.8009
O ×2 at 0.7931 0.0417 0.6023
O ×2 at 0.8889 0.1543 0.8010
O ×2 at 0.6981 0.4268 0.8879
O ×2 at 0.6082 0.3485 0.7014
O ×2 at 0.6048 0.8518 0.6970
O ×2 at 0.5101 0.7543 0.5052
O ×2 at 0.3088 0.0433 0.5996
O ×2 at 0.4091 0.1473 0.8022
O ×2 at 0.2922 0.5537 0.5984
O ×2 at 0.1934 0.4416 0.3989
O ×2 at 0.0911 0.8409 0.6964
O ×2 at 0.9949 0.7515 0.5046
Volume 384.8 Å³ per formula unit, formation energy -57.75 eV per formula unit

### FeSnO3
Space group P-1 (No. 2), 10 atoms in the conventional cell
Cell: a = 5.270 Å, b = 5.301 Å, c = 5.577 Å, α = 91.41 °, β = 116.79 °, γ = 119.54 °
Fe ×2 at 0.2838 0.6446 0.9234
Sn ×2 at 0.7016 0.8509 0.5522
O ×2 at 0.5029 0.5576 0.7418
O ×2 at 0.7833 0.2368 0.7447
O ×2 at 0.8170 0.0486 0.2607
Volume 57.4 Å³ per formula unit, formation energy -8.68 eV per formula unit

### FeSnO6
Space group Pn-3 (No. 201), 32 atoms in the conventional cell, origin choice 2
Cell: a = 6.979 Å
Fe ×4 at 0.5000 0.0000 0.0000
Sn ×4 at 0.0000 0.5000 0.5000
O ×24 at 0.9311 0.1444 0.2525
Volume 85.0 Å³ per formula unit, formation energy -4.74 eV per formula unit
Same arrangement of atoms: CdPbO6